Crystal structure (calculated, ±0.03 eV/atom)

### Ca2YMn3O9
Space group Pnma (No. 62), 60 atoms in the conventional cell
Cell: a = 16.082 Å, b = 7.453 Å, c = 5.251 Å
Ca ×4 at 0.5163 0.7500 0.0102; neighbours 10 O at 2.31–3.11 Å
Ca ×4 at 0.1808 0.7500 0.0126; neighbours 10 O at 2.31–3.03 Å
Y ×4 at 0.8516 0.7500 0.0078; neighbours 10 O at 2.26–3.10 Å
Mn ×4 at 0.0000 0.5000 0.0000; neighbours 6 O at 1.91–1.94 Å
Mn ×8 at 0.6673 0.5010 0.9979; neighbours 6 O at 1.90–1.94 Å
O ×8 at 0.7656 0.5449 0.1979; neighbours 2 Mn at 1.93 Å, 1 Y at 2.29 Å, 2 Ca at 2.55–2.61 Å
O ×8 at 0.4279 0.5474 0.2138; neighbours 2 Mn at 1.93 Å, 2 Ca at 2.33–2.67 Å, 1 Y at 2.43 Å
O ×8 at 0.0986 0.5313 0.2076; neighbours 2 Mn at 1.91–1.94 Å, 2 Ca at 2.33–2.57 Å, 1 Y at 2.51 Å
O ×4 at 0.9943 0.7500 0.9246; neighbours 2 Mn at 1.91 Å, 3 Ca at 2.31–3.03 Å, 1 Y at 2.34 Å
O ×4 at 0.6609 0.7500 0.9224; neighbours 2 Mn at 1.90 Å, 3 Ca at 2.31–2.98 Å, 1 Y at 3.10 Å
O ×4 at 0.3252 0.7500 0.9156; neighbours 2 Mn at 1.93 Å, 2 Y at 2.26–3.06 Å, 2 Ca at 2.38–3.11 Å
Volume 157.4 Å³ per formula unit, formation energy -2.737 eV/atom

* * *

Crystal structures (±0.05 eV per atom)

HoPd2P2
Space group I4/mmm (No. 139), 10 atoms in the conventional cell
Cell: a = 4.058 Å, c = 9.734 Å
Ho ×2 at 0.5000 0.5000 0.5000; neighbours 8 P at 3.07 Å, 8 Pd at 3.17 Å, 4 Ho at 4.06 Å
P ×4 at 0.5000 0.5000 0.8888; neighbours 1 P at 2.16 Å, 4 Pd at 2.44 Å, 4 Ho at 3.07 Å
Pd ×4 at 0.5000 0.0000 0.7500; neighbours 4 P at 2.44 Å, 4 Pd at 2.87 Å, 4 Ho at 3.17 Å
Volume 80.1 Å³ per formula unit, formation energy -5.05 eV per formula unit

LiHoSe2
Space group P4/mmm (No. 123), 4 atoms in the conventional cell
Cell: a = 4.045 Å, c = 5.480 Å
Li ×1 at 0.5000 0.5000 0.0000; neighbours 6 Se at 2.74–2.86 Å
Ho ×1 at 0.0000 0.0000 0.5000; neighbours 6 Se at 2.74–2.86 Å
Se ×1 at 0.5000 0.5000 0.5000; neighbours 2 Li at 2.74 Å, 4 Ho at 2.86 Å
Se ×1 at 0.0000 0.0000 0.0000; neighbours 2 Ho at 2.74 Å, 4 Li at 2.86 Å
Volume 89.7 Å³ per formula unit, formation energy -7.50 eV per formula unit

CePt2
Space group Fd-3m (No. 227), 24 atoms in the conventional cell, origin choice 2
Cell: a = 7.699 Å
Ce ×8 at 0.3750 0.3750 0.3750; neighbours 12 Pt at 3.19 Å, 4 Ce at 3.33 Å
Pt ×16 at 0.0000 0.7500 0.7500; neighbours 6 Pt at 2.72 Å, 6 Ce at 3.19 Å
Volume 57.0 Å³ per formula unit, formation energy -3.25 eV per formula unit

CoZrH3
Space group Cmcm (No. 63), 20 atoms in the conventional cell
Cell: a = 3.523 Å, b = 10.332 Å, c = 4.282 Å
Zr ×4 at 0.0000 0.8655 0.2500; neighbours 9 H at 2.12–2.23 Å
Co ×4 at 0.5000 0.9260 0.7500; neighbours 4 H at 1.61–1.76 Å
H ×4 at 0.0000 0.9266 0.7500; neighbours 2 Co at 1.76 Å, 3 Zr at 2.15–2.23 Å
H ×8 at 0.5000 0.8123 0.4927; neighbours 1 Co at 1.61 Å, 3 Zr at 2.12–2.14 Å
Volume 39.0 Å³ per formula unit, formation energy -2.07 eV per formula unit

Zn3Y2N4
Space group C2/c (No. 15), 36 atoms in the conventional cell
Cell: a = 11.465 Å, b = 7.093 Å, c = 6.293 Å, β = 91.62 °
Y ×8 at 0.3587 0.8745 0.6401; neighbours 6 N at 2.35–2.72 Å
Zn ×8 at 0.1530 0.9154 0.0326; neighbours 3 N at 1.95–2.07 Å
Zn ×4 at 0.5000 0.2423 0.7500; neighbours 2 N at 1.83 Å
N ×8 at 0.2337 0.9200 0.3317; neighbours 2 Zn at 1.97–2.07 Å, 3 Y at 2.35–2.40 Å
N ×8 at 0.4500 0.8041 0.9767; neighbours 2 Zn at 1.83–1.95 Å, 3 Y at 2.39–2.72 Å
Volume 127.9 Å³ per formula unit, formation energy -6.80 eV per formula unit

Yb3Pm
Space group Fm-3m (No. 225), 16 atoms in the conventional cell
Cell: a = 8.281 Å
Yb ×8 at 0.2500 0.7500 0.7500; neighbours 10 Yb at 3.59–4.14 Å, 4 Pm at 3.59 Å
Yb ×4 at 0.5000 0.0000 0.0000; neighbours 8 Yb at 3.59 Å, 6 Pm at 4.14 Å
Pm ×4 at 0.0000 0.0000 0.0000; neighbours 14 Yb at 3.59–4.14 Å
Volume 141.9 Å³ per formula unit, formation energy 0.25 eV per formula unit